# Crystal structures (computed, from a machine-learned potential, ±0.05 eV per atom)

### SmPdGe
Space group P-6m2 (No. 187), 3 atoms in the conventional cell
Cell: a = 4.406 Å, c = 3.575 Å
Sm ×1 at 0.6667 0.3333 0.5000; neighbours 6 Ge at 3.11 Å, 6 Pd at 3.11 Å, 8 Sm at 3.58–4.41 Å
Ge ×1 at 0.3333 0.6667 0.0000; neighbours 3 Pd at 2.54 Å, 6 Sm at 3.11 Å
Pd ×1 at 0.0000 0.0000 0.0000; neighbours 3 Ge at 2.54 Å, 6 Sm at 3.11 Å
Volume 60.1 Å³ per formula unit, formation energy -3.07 eV per formula unit

---

### SmPdGe2
Space group Immm (No. 71), 32 atoms in the conventional cell
Cell: a = 4.331 Å, b = 8.724 Å, c = 16.318 Å
Sm ×4 at 0.0000 0.0000 0.7027; neighbours 9 Ge at 3.01–3.62 Å, 6 Pd at 3.20–3.25 Å, 4 Sm at 3.93–4.33 Å
Sm ×4 at 0.5000 0.7432 0.0000; neighbours 4 Pd at 3.26 Å, 10 Ge at 3.27–3.35 Å, 6 Sm at 3.93–4.48 Å
Ge ×4 at 0.5000 0.0000 0.5743; neighbours 1 Ge at 2.43 Å, 2 Pd at 2.50 Å, 6 Sm at 3.01–3.27 Å
Ge ×8 at 0.0000 0.3500 0.6968; neighbours 3 Pd at 2.46–2.67 Å, 1 Ge at 2.62 Å, 4 Sm at 3.02–3.34 Å
Ge ×4 at 0.0000 0.0000 0.9246; neighbours 1 Ge at 2.46 Å, 2 Pd at 2.48 Å, 5 Sm at 3.35–3.62 Å
Pd ×8 at 0.0000 0.2491 0.8511; neighbours 5 Ge at 2.46–2.67 Å, 5 Sm at 3.20–3.26 Å
Volume 77.1 Å³ per formula unit, formation energy -3.50 eV per formula unit

---

### SmPd3Ge
Space group P4mm (No. 99), 5 atoms in the conventional cell
Cell: a = 4.049 Å, c = 5.525 Å
Sm ×1 at 0.5000 0.5000 0.5611; neighbours 12 Pd at 2.97–3.55 Å, 4 Ge at 3.26 Å, 4 Sm at 4.05 Å
Ge ×1 at 0.0000 0.0000 0.8445; neighbours 6 Pd at 2.36–3.17 Å, 4 Sm at 3.26 Å
Pd ×2 at 0.0000 0.5000 0.0885; neighbours 2 Ge at 2.43 Å, 6 Pd at 2.72–2.86 Å, 4 Sm at 3.30–3.55 Å
Pd ×1 at 0.0000 0.0000 0.4175; neighbours 2 Ge at 2.36–3.17 Å, 4 Pd at 2.72 Å, 4 Sm at 2.97 Å
Volume 90.6 Å³ per formula unit, formation energy -4.11 eV per formula unit

---

### SrPdGe3
Space group I4mm (No. 107), 10 atoms in the conventional cell
Cell: a = 4.441 Å, c = 10.236 Å
Sr ×2 at 0.5000 0.5000 0.4986; neighbours 12 Ge at 3.30–3.42 Å, 5 Pd at 3.47–3.65 Å, 4 Sr at 4.44 Å
Ge ×2 at 0.0000 0.0000 0.4008; neighbours 1 Pd at 2.47 Å, 4 Ge at 2.69 Å, 4 Sr at 3.30 Å
Ge ×4 at 0.0000 0.5000 0.2530; neighbours 2 Pd at 2.49 Å, 2 Ge at 2.69 Å, 4 Sr at 3.35–3.42 Å
Pd ×2 at 0.5000 0.5000 0.1422; neighbours 5 Ge at 2.47–2.49 Å, 5 Sr at 3.47–3.65 Å
Volume 100.9 Å³ per formula unit, formation energy -2.85 eV per formula unit

---

### TbPdGe
Space group Imm2 (No. 44), 36 atoms in the conventional cell
Cell: a = 4.370 Å, b = 20.912 Å, c = 7.528 Å
Tb ×2 at 0.0000 0.5000 0.5340; neighbours 6 Pd at 3.09 Å, 6 Ge at 3.09–3.16 Å, 6 Tb at 3.55–4.37 Å
Tb ×4 at 0.5000 0.6662 0.0355; neighbours 6 Pd at 2.93–3.18 Å, 6 Ge at 3.01–3.22 Å, 6 Tb at 3.53–4.37 Å
Tb ×2 at 0.0000 0.0000 0.4513; neighbours 6 Ge at 2.98 Å, 6 Pd at 3.19–3.22 Å, 6 Tb at 3.53–4.37 Å
Tb ×4 at 0.5000 0.8325 0.9576; neighbours 6 Pd at 3.02–3.12 Å, 6 Ge at 3.05–3.18 Å, 6 Tb at 3.53–4.37 Å
Ge ×4 at 0.5000 0.9353 0.6542; neighbours 3 Pd at 2.54–2.59 Å, 1 Ge at 2.70 Å, 6 Tb at 2.99–3.18 Å
Ge ×4 at 0.5000 0.7655 0.3362; neighbours 4 Pd at 2.53–2.73 Å, 6 Tb at 3.01–3.18 Å
Ge ×4 at 0.5000 0.5951 0.6563; neighbours 4 Pd at 2.54–2.89 Å, 6 Tb at 2.98–3.22 Å
Pd ×4 at 0.5000 0.8960 0.3273; neighbours 4 Ge at 2.54–2.73 Å, 6 Tb at 2.99–3.22 Å
Pd ×4 at 0.5000 0.7334 0.6656; neighbours 4 Ge at 2.53–2.89 Å, 6 Tb at 3.02–3.18 Å
Pd ×4 at 0.5000 0.5722 0.3242; neighbours 3 Ge at 2.54 Å, 6 Tb at 2.93–3.19 Å, 1 Pd at 3.02 Å
Volume 57.3 Å³ per formula unit, formation energy -3.22 eV per formula unit

---

### TbPdGe2
Space group Immm (No. 71), 32 atoms in the conventional cell
Cell: a = 4.277 Å, b = 8.677 Å, c = 16.268 Å
Tb ×4 at 0.0000 0.7419 0.5000; neighbours 4 Pd at 3.22 Å, 10 Ge at 3.23–3.36 Å, 6 Tb at 3.89–4.48 Å
Tb ×4 at 0.0000 0.5000 0.7016; neighbours 9 Ge at 2.98–3.64 Å, 6 Pd at 3.17–3.27 Å, 4 Tb at 3.89–4.28 Å
Ge ×8 at 0.0000 0.1501 0.6982; neighbours 3 Pd at 2.45–2.65 Å, 1 Ge at 2.60 Å, 4 Tb at 2.99–3.36 Å
Ge ×4 at 0.5000 0.5000 0.5742; neighbours 1 Ge at 2.41 Å, 2 Pd at 2.48 Å, 6 Tb at 2.98–3.23 Å
Ge ×4 at 0.0000 0.5000 0.9251; neighbours 1 Ge at 2.44 Å, 2 Pd at 2.47 Å, 5 Tb at 3.33–3.64 Å
Pd ×8 at 0.0000 0.2506 0.8519; neighbours 5 Ge at 2.45–2.65 Å, 5 Tb at 3.17–3.27 Å
Volume 75.5 Å³ per formula unit, formation energy -3.41 eV per formula unit

# Crystal structures (±1.5 kcal/mol per atom)

### TbPd2Ge2
Space group I4/mmm (No. 139), 10 atoms in the conventional cell
Cell: a = 4.188 Å, c = 10.132 Å
Tb ×2 at 0.5000 0.5000 0.5000; neighbours 10 Ge at 3.20–3.86 Å, 8 Pd at 3.29 Å, 4 Tb at 4.19 Å
Ge ×4 at 0.0000 0.0000 0.6191; neighbours 1 Ge at 2.41 Å, 4 Pd at 2.48 Å, 5 Tb at 3.20–3.86 Å
Pd ×4 at 0.5000 0.0000 0.7500; neighbours 4 Ge at 2.48 Å, 4 Pd at 2.96 Å, 4 Tb at 3.29 Å
Volume 88.9 Å³ per formula unit, formation energy -103 kcal/mol
Same arrangement of atoms: PrNi2As2, YIr2Si2, YbNi2Ge2, EuIr2Ge2

---

### TbPd2Ge
Space group Pnma (No. 62), 16 atoms in the conventional cell
Cell: a = 7.416 Å, b = 6.980 Å, c = 5.523 Å
Tb ×4 at 0.9670 0.2500 0.1449; neighbours 5 Ge at 2.97–3.73 Å, 10 Pd at 3.01–3.53 Å, 4 Tb at 3.87 Å
Ge ×4 at 0.6195 0.2500 0.8533; neighbours 6 Pd at 2.50–2.63 Å, 5 Tb at 2.97–3.73 Å
Pd ×8 at 0.8206 0.0514 0.5901; neighbours 3 Ge at 2.50–2.63 Å, 4 Pd at 2.77–3.04 Å, 5 Tb at 3.01–3.53 Å
Volume 71.5 Å³ per formula unit, formation energy -90 kcal/mol

---

### Pd8GeTe2
Space group R3c (No. 161), 132 atoms in the conventional cell
Cell: a = 7.521 Å, c = 42.628 Å
Ge ×6 at 0.6667 0.3333 0.6235; neighbours 10 Pd at 2.48–2.76 Å
Ge ×6 at 0.3333 0.6667 0.6153; neighbours 8 Pd at 2.50–2.52 Å
Te ×6 at 0.0000 0.0000 0.6062; neighbours 10 Pd at 2.59–2.77 Å
Te ×18 at 0.6647 0.6494 0.5321; neighbours 12 Pd at 2.64–3.44 Å
Pd ×18 at 0.3296 0.4219 0.4989; neighbours 1 Ge at 2.56 Å, 3 Te at 2.64–3.44 Å, 10 Pd at 2.78–3.29 Å
Pd ×18 at 0.2598 0.2651 0.5628; neighbours 4 Te at 2.64–3.25 Å, 10 Pd at 2.80–3.42 Å
Pd ×6 at 0.0000 0.0000 0.5078; neighbours 1 Ge at 2.52 Å, 3 Te at 2.78 Å, 9 Pd at 2.91–3.06 Å
Pd ×6 at 0.6667 0.3333 0.5653; neighbours 1 Ge at 2.48 Å, 7 Pd at 2.77–2.84 Å, 3 Te at 2.77 Å
Pd ×6 at 0.3333 0.6667 0.5565; neighbours 1 Ge at 2.51 Å, 3 Te at 2.76 Å, 9 Pd at 2.80–3.06 Å
Pd ×6 at 0.6667 0.3333 0.5003; neighbours 4 Te at 2.59–2.74 Å, 7 Pd at 2.77–2.93 Å
Pd ×18 at 0.6360 0.6314 0.5992; neighbours 2 Ge at 2.52–2.58 Å, 9 Pd at 2.75–3.19 Å, 2 Te at 2.77–2.86 Å
Pd ×18 at 0.3039 0.3345 0.6318; neighbours 2 Ge at 2.50–2.76 Å, 2 Te at 2.64–2.86 Å, 9 Pd at 2.75–3.29 Å
Volume 174.0 Å³ per formula unit, formation energy -106 kcal/mol

---

### TiPdGe
Space group P-62m (No. 189), 9 atoms in the conventional cell
Cell: a = 6.554 Å, c = 3.715 Å
Ti ×3 at 0.4131 0.4131 0.5000; neighbours 5 Ge at 2.71 Å, 6 Pd at 2.84–3.01 Å, 6 Ti at 3.42–3.71 Å
Ge ×2 at 0.6667 0.3333 0.0000; neighbours 3 Pd at 2.47 Å, 6 Ti at 2.71 Å
Ge ×1 at 0.0000 0.0000 0.5000; neighbours 6 Pd at 2.51 Å, 3 Ti at 2.71 Å
Pd ×3 at 0.0000 0.2582 0.0000; neighbours 4 Ge at 2.47–2.51 Å, 6 Ti at 2.84–3.01 Å, 2 Pd at 2.93 Å
Volume 46.1 Å³ per formula unit, formation energy -52 kcal/mol
Same arrangement of atoms: CeRhSn, DyPtSn, DyAgGe, MnPdGe

---

### TmPdGe
Space group C2/m (No. 12), 12 atoms in the conventional cell
Cell: a = 10.227 Å, b = 4.279 Å, c = 6.851 Å, β = 131.82 °
Tm ×4 at 0.0480 0.5000 0.7882; neighbours 6 Ge at 3.00–3.23 Å, 6 Pd at 3.00–3.16 Å, 6 Tm at 3.37–4.28 Å
Ge ×4 at 0.3412 0.5000 0.7845; neighbours 3 Pd at 2.48–2.68 Å, 1 Ge at 2.55 Å, 6 Tm at 3.00–3.23 Å
Pd ×4 at 0.1771 0.0000 0.6248; neighbours 3 Ge at 2.48–2.68 Å, 1 Pd at 2.79 Å, 6 Tm at 3.00–3.16 Å
Volume 55.9 Å³ per formula unit, formation energy -68 kcal/mol

---

### Tm2PdGe6
Space group Amm2 (No. 38), 18 atoms in the conventional cell
Cell: a = 4.033 Å, b = 3.959 Å, c = 21.547 Å
Tm ×2 at 0.0000 0.0000 0.7782; neighbours 10 Ge at 2.93–3.09 Å, 6 Tm at 3.96–4.03 Å
Tm ×2 at 0.0000 0.5000 0.6162; neighbours 10 Ge at 3.05–3.38 Å, 4 Pd at 3.08 Å, 6 Tm at 3.96–4.03 Å
Ge ×2 at 0.0000 0.5000 0.9933; neighbours 2 Pd at 2.46 Å, 5 Ge at 2.47–2.83 Å, 2 Tm at 3.31 Å
Ge ×2 at 0.0000 0.5000 0.8789; neighbours 5 Ge at 2.47–2.83 Å, 2 Tm at 2.94 Å
Ge ×2 at 0.5000 0.0000 0.9918; neighbours 2 Pd at 2.45 Å, 5 Ge at 2.47–2.83 Å, 2 Tm at 3.35 Å
Ge ×2 at 0.5000 0.0000 0.8772; neighbours 5 Ge at 2.47–2.83 Å, 2 Tm at 2.94 Å
Ge ×2 at 0.5000 0.0000 0.6698; neighbours 1 Pd at 2.39 Å, 2 Ge at 2.52 Å, 6 Tm at 3.05–3.09 Å
Ge ×2 at 0.5000 0.5000 0.7419; neighbours 2 Ge at 2.52 Å, 6 Tm at 2.93–3.38 Å
Pd ×2 at 0.5000 0.0000 0.5589; neighbours 5 Ge at 2.39–2.46 Å, 4 Tm at 3.08 Å
Volume 172.0 Å³ per formula unit, formation energy -112 kcal/mol

---

### TmPd2Ge
Space group Pnma (No. 62), 16 atoms in the conventional cell
Cell: a = 7.278 Å, b = 7.005 Å, c = 5.472 Å
Tm ×4 at 0.9698 0.2500 0.3561; neighbours 5 Ge at 2.94–3.75 Å, 10 Pd at 2.99–3.52 Å, 4 Tm at 3.82–3.87 Å
Ge ×4 at 0.6186 0.2500 0.6438; neighbours 6 Pd at 2.49–2.61 Å, 5 Tm at 2.94–3.75 Å
Pd ×8 at 0.8180 0.0510 0.9118; neighbours 3 Ge at 2.49–2.61 Å, 4 Pd at 2.79–3.00 Å, 5 Tm at 2.99–3.52 Å
Volume 69.7 Å³ per formula unit, formation energy -91 kcal/mol

---

### UPdGe
Space group Pnma (No. 62), 12 atoms in the conventional cell
Cell: a = 6.959 Å, b = 4.365 Å, c = 7.577 Å
U ×4 at 0.4983 0.7500 0.2026; neighbours 6 Pd at 3.02–3.23 Å, 6 Ge at 3.03–3.30 Å, 6 U at 3.55–4.37 Å
Ge ×4 at 0.2908 0.7500 0.5940; neighbours 4 Pd at 2.55–2.76 Å, 6 U at 3.03–3.30 Å
Pd ×4 at 0.6864 0.7500 0.5794; neighbours 4 Ge at 2.55–2.76 Å, 6 U at 3.02–3.23 Å
Volume 57.5 Å³ per formula unit, formation energy -48 kcal/mol